Crystal structures (computed, machine-learned potential, ±0.05 eV per atom)

### Dy2Ru3Ge5
Space group Ibam (No. 72), 40 atoms in the conventional cell
Cell: a = 9.772 Å, b = 12.376 Å, c = 5.702 Å
Dy ×8 at 0.7691 0.6392 0.5000; neighbours 10 Ge at 2.95–3.42 Å, 7 Ru at 3.14–3.81 Å, 4 Dy at 3.97–4.47 Å
Ge ×4 at 0.0000 0.5000 0.2500; neighbours 4 Ru at 2.48 Å, 2 Ge at 2.85 Å, 4 Dy at 3.18 Å
Ge ×8 at 0.0000 0.2066 0.7500; neighbours 3 Ru at 2.46–2.56 Å, 4 Ge at 2.68–2.85 Å, 4 Dy at 3.11–3.28 Å
Ge ×8 at 0.3235 0.4125 0.0000; neighbours 3 Ru at 2.40–2.49 Å, 2 Ge at 2.68 Å, 4 Dy at 2.95–3.42 Å
Ru ×4 at 0.5000 0.5000 0.2500; neighbours 6 Ge at 2.49–2.56 Å, 2 Ru at 2.85 Å, 4 Dy at 3.45 Å
Ru ×8 at 0.0904 0.3522 0.0000; neighbours 5 Ge at 2.40–2.48 Å, 5 Dy at 3.14–3.81 Å, 2 Ru at 3.35 Å
Volume 172.4 Å³ per formula unit, formation energy -6.94 eV per formula unit

### DyRuGe
Space group Pnma (No. 62), 12 atoms in the conventional cell
Cell: a = 7.000 Å, b = 4.374 Å, c = 7.169 Å
Dy ×4 at 0.4864 0.2500 0.6906; neighbours 6 Ru at 2.92–3.45 Å, 6 Ge at 3.02–3.26 Å, 6 Dy at 3.51–4.37 Å
Ge ×4 at 0.7982 0.2500 0.3934; neighbours 4 Ru at 2.52–2.57 Å, 6 Dy at 3.02–3.26 Å
Ru ×4 at 0.3451 0.7500 0.9362; neighbours 4 Ge at 2.52–2.57 Å, 6 Dy at 2.92–3.45 Å, 2 Ru at 3.21 Å
Volume 54.9 Å³ per formula unit, formation energy -2.31 eV per formula unit

### DySnGe
Space group Cmcm (No. 63), 12 atoms in the conventional cell
Cell: a = 4.224 Å, b = 16.167 Å, c = 4.025 Å
Dy ×4 at 0.5000 0.0950 0.7500; neighbours 6 Ge at 3.00–3.19 Å, 4 Sn at 3.21–3.28 Å, 6 Dy at 3.67–4.22 Å
Sn ×4 at 0.0000 0.2446 0.7500; neighbours 4 Sn at 2.92 Å, 4 Dy at 3.21–3.28 Å
Ge ×4 at 0.5000 0.4472 0.7500; neighbours 2 Ge at 2.64 Å, 6 Dy at 3.00–3.19 Å
Volume 68.7 Å³ per formula unit, formation energy -2.19 eV per formula unit

### DyTiGe
Space group P4/nmm (No. 129), 6 atoms in the conventional cell, origin choice 2
Cell: a = 4.032 Å, c = 7.620 Å
Dy ×2 at 0.7500 0.7500 0.3454; neighbours 5 Ge at 2.95–3.13 Å, 4 Ti at 3.32 Å, 8 Dy at 3.70–4.03 Å
Ti ×2 at 0.2500 0.7500 0.0000; neighbours 4 Ge at 2.74 Å, 4 Ti at 2.85 Å, 4 Dy at 3.32 Å
Ge ×2 at 0.2500 0.2500 0.2438; neighbours 4 Ti at 2.74 Å, 5 Dy at 2.95–3.13 Å
Volume 61.9 Å³ per formula unit, formation energy -2.32 eV per formula unit
Same arrangement of atoms: DyScSb